# Crystal structures (calculated, machine-learned potential, ±0.03 eV/atom)

Li4Co3V5O16
Space group Cm (No. 8), 56 atoms in the conventional cell
Cell: a = 10.056 Å, b = 5.824 Å, c = 9.479 Å, β = 91.46 °
Li ×2; neighbours 4 O at 1.92–1.96 Å
Li ×2; neighbours 4 O at 1.80–2.02 Å
Li ×2; neighbours 4 O at 1.81–2.03 Å
Li ×2; neighbours 4 O at 1.90–1.97 Å
V ×4; neighbours 6 O at 1.71–2.30 Å, 1 Co at 2.72 Å
V ×2; neighbours 6 O at 1.75–2.20 Å
V ×2; neighbours 6 O at 1.82–2.28 Å, 2 Co at 2.71 Å
V ×2; neighbours 6 O at 1.72–2.30 Å
Co ×4; neighbours 6 O at 1.96–2.18 Å, 1 V at 2.71 Å
Co ×2; neighbours 6 O at 1.97–2.14 Å, 2 V at 2.72 Å
O ×4; neighbours 2 V at 1.75–2.30 Å, 1 Li at 2.03 Å, 1 Co at 2.07 Å
O ×2; neighbours 1 V at 1.76 Å, 1 Li at 1.97 Å, 2 Co at 2.09 Å
O ×2; neighbours 1 V at 1.83 Å, 1 Li at 1.92 Å, 2 Co at 1.98 Å
O ×2; neighbours 1 Li at 1.81 Å, 1 V at 1.82 Å, 2 Co at 1.96 Å
O ×2; neighbours 1 Li at 1.80 Å, 2 V at 1.92 Å, 1 Co at 1.97 Å
O ×4; neighbours 2 V at 1.84–2.08 Å, 1 Li at 1.93 Å, 1 Co at 2.09 Å
O ×2; neighbours 1 V at 1.77 Å, 1 Li at 1.95 Å, 2 Co at 2.12 Å
O ×2; neighbours 1 Li at 1.95 Å, 3 V at 1.96–2.20 Å
O ×4; neighbours 2 V at 1.71–2.30 Å, 1 Li at 1.94 Å, 1 Co at 2.14 Å
O ×2; neighbours 1 Li at 1.90 Å, 2 V at 1.92 Å, 1 Co at 1.99 Å
O ×4; neighbours 2 V at 1.72–2.28 Å, 1 Li at 2.02 Å, 1 Co at 2.18 Å
O ×2; neighbours 1 Li at 1.96 Å, 3 V at 1.97–2.02 Å
Volume 277.5 Å³ per formula unit, formation energy −2.175 eV/atom

MgCo6O10F2
Space group Pm (No. 6), 19 atoms in the conventional cell
Cell: a = 4.712 Å, b = 2.817 Å, c = 13.578 Å, β = 97.38 °
Mg ×1; neighbours 6 O at 1.94–2.08 Å
Co ×1; neighbours 6 O at 1.90–1.93 Å
Co ×1; neighbours 5 O at 1.84–1.89 Å, 1 F at 1.97 Å
Co ×1; neighbours 4 O at 1.83–1.88 Å, 2 F at 1.92 Å
Co ×1; neighbours 3 O at 1.77–1.91 Å, 2 F at 2.02 Å
Co ×1; neighbours 6 O at 1.86–1.90 Å
Co ×1; neighbours 5 O at 1.83–2.26 Å, 1 F at 2.18 Å
O ×1; neighbours 3 Co at 1.77–1.89 Å
O ×1; neighbours 3 Co at 1.93–2.26 Å, 2 Mg at 2.08 Å
O ×1; neighbours 3 Co at 1.83–1.90 Å
O ×1; neighbours 3 Co at 1.83–1.85 Å
O ×1; neighbours 3 Co at 1.90 Å, 1 Mg at 1.94 Å
O ×1; neighbours 3 Co at 1.84–1.87 Å
O ×1; neighbours 3 Co at 1.86–1.88 Å
O ×1; neighbours 3 Co at 1.87–1.90 Å, 1 Mg at 2.05 Å
O ×1; neighbours 2 Co at 1.90 Å, 2 Mg at 1.98 Å
O ×1; neighbours 3 Co at 1.84–1.89 Å
F ×1; neighbours 3 Co at 1.97–2.02 Å
F ×1; neighbours 3 Co at 1.92–2.18 Å
Volume 178.7 Å³ per formula unit, formation energy −1.348 eV/atom

Cs3LaO3
Space group P2_1/c (No. 14), 28 atoms in the conventional cell
Cell: a = 8.149 Å, b = 7.640 Å, c = 12.512 Å, β = 93.08 °
Cs ×4; neighbours 4 O at 2.88–3.16 Å
Cs ×4; neighbours 6 O at 2.87–3.92 Å
Cs ×4; neighbours 5 O at 2.82–3.73 Å
La ×4; neighbours 4 O at 2.21–2.36 Å
O ×4; neighbours 1 La at 2.23 Å, 6 Cs at 2.87–3.92 Å
O ×4; neighbours 2 La at 2.35 Å, 4 Cs at 2.96–3.61 Å
O ×4; neighbours 1 La at 2.21 Å, 5 Cs at 2.82–3.70 Å
Volume 194.5 Å³ per formula unit, formation energy −2.078 eV/atom